## Solid-state reactions, energies at 0 K (calculated)

6 CdO + Zr3N4 ⟶ 2 Cd3N2 + 3 ZrO2
Formation energies (kcal/mol): CdO -61.4; Zr3N4 -271.7; Cd3N2 54.6; ZrO2 -262.9.
ΔE = 2×(54.6) + 3×(-262.9) − 6×(-61.4) − 1×(-271.7) ≈ -39 ± 15 kcal/mol

4 NaCl + HfTe2 ⟶ 2 Na2Te + HfCl4
Formation energies (kcal/mol): NaCl -98.7; HfTe2 -68.5; Na2Te -76.8; HfCl4 -239.8.
ΔE = 2×(-76.8) + 1×(-239.8) − 4×(-98.7) − 1×(-68.5) ≈ 70 ± 8 kcal/mol

---

3 SrO + Gd2Se3 ⟶ 3 SrSe + Gd2O3   -4.08 ± 0.3 eV
Sr3N2 + 3 ZnSe ⟶ 3 SrSe + Zn3N2   -6.02 ± 0.4 eV
3 BaO + 2 NdI3 ⟶ 3 BaI2 + Nd2O3   -8.20 ± 0.2 eV
Li2Te + CaCl2 ⟶ 2 LiCl + CaTe   -0.38 ± 0.18 eV

---

BeSe + CaO ⟶ BeO + CaSe   -52 ± 3 kcal/mol
Rb2Te + CaCl2 ⟶ 2 RbCl + CaTe   -23 ± 4 kcal/mol
ScI3 + YCl3 ⟶ ScCl3 + YI3   -15 ± 1.3 kcal/mol
Y2S3 + Nd2Te3 ⟶ Y2Te3 + Nd2S3   6 ± 7 kcal/mol
LaBr3 + LuN ⟶ LaN + LuBr3   55 ± 5 kcal/mol
2 BaTe + ZrCl4 ⟶ 2 BaCl2 + ZrTe2   -54 ± 6 kcal/mol